ErFeAl polymorphs (calculated, machine-learned potential, ±1.9 kJ/mol)

a) Amm2, 52.9 Å³ per formula unit, relative energy 0.0 kJ/mol
   Er: 5 Fe at 3.01–3.16 Å, 7 Al at 3.11–3.16 Å, 4 Er at 3.26–3.39 Å
   Er: 5 Al at 3.02–3.18 Å, 7 Fe at 3.04–3.18 Å, 4 Er at 3.07–3.26 Å
   Al: 4 Fe at 2.61–2.71 Å, 2 Al at 2.79 Å, 6 Er at 3.02–3.15 Å
   Al: 2 Fe at 2.61–2.69 Å, 4 Al at 2.63–2.79 Å, 6 Er at 3.12–3.18 Å
   Fe: 6 Al at 2.61–2.71 Å, 6 Er at 3.16–3.18 Å
   Fe: 4 Fe at 2.51–2.84 Å, 2 Al at 2.61 Å, 6 Er at 3.01–3.08 Å
   Fe: 4 Fe at 2.53–2.76 Å, 2 Al at 2.61 Å, 6 Er at 3.03–3.08 Å
b) Amm2, 53.1 Å³ per formula unit, relative energy 0.7 kJ/mol
   Er: 7 Fe at 3.07–3.16 Å, 5 Al at 3.11 Å, 4 Er at 3.16–3.26 Å
   Er: 5 Fe at 3.01–3.24 Å, 7 Al at 3.03–3.19 Å, 4 Er at 3.23–3.39 Å
   Al: 6 Fe at 2.60–2.73 Å, 6 Er at 3.03–3.11 Å
   Al: 4 Al at 2.62–2.72 Å, 2 Fe at 2.71 Å, 6 Er at 3.11–3.19 Å
   Al: 4 Al at 2.65–2.72 Å, 2 Fe at 2.66 Å, 6 Er at 3.11–3.16 Å
   Fe: 2 Fe at 2.53 Å, 4 Al at 2.60–2.71 Å, 6 Er at 3.07–3.24 Å
   Fe: 4 Fe at 2.53–2.70 Å, 2 Al at 2.63–2.73 Å, 6 Er at 3.01–3.13 Å